## KCl with chlorides of group 13 (computed, ±0.04 eV)

- Al: reaction AlCl3 + KCl = KAlCl4, energy per formula unit of product −0.61 eV, change in volume 12.3 %
- Ga: reaction GaCl3 + KCl = KGaCl4, energy per formula unit of product −0.73 eV, change in volume −4.0 %
- Tl: reaction TlCl3 + KCl = KTlCl4, energy per formula unit of product −0.34 eV, change in volume 4.1 %


## LuCl3 with chlorides of the alkali metals (±0.07 eV)

element,reaction,reaction energy per formula unit formed (eV),change in volume (%)
Na,3 NaCl + LuCl3 -> Na3LuCl6,−0.55,−6.0
K,3 KCl + LuCl3 -> K3LuCl6,−0.13,5.2
Rb,3 RbCl + LuCl3 -> Rb3LuCl6,−1.30,−8.6


## Tl2O3 with oxides of the alkali metals (±16 kJ/mol)

Li: reaction 5 Li2O + Tl2O3 → 2 Li5TlO4; reaction energy per formula unit formed -29 kJ/mol; change in volume 5.8 %. Na: reaction 5 Na2O + Tl2O3 → 2 Na5TlO4; reaction energy per formula unit formed -118 kJ/mol; change in volume 9.8 %. K: reaction 5 K2O + Tl2O3 → 2 K5TlO4; reaction energy per formula unit formed -186 kJ/mol; change in volume 4.4 %.